## Relaxed crystal structure (calculated, from a machine-learned potential, ±1.2 kcal/mol per atom)

### KH4BC4N8O4
Space group P2_1/c (No. 14), 88 atoms in the conventional cell
Cell: a = 10.317 Å, b = 10.815 Å, c = 9.592 Å, β = 105.65 °
K ×4 at 0.3032 0.6276 0.0590; neighbours 6 O at 2.82–3.26 Å, 4 N at 2.84–2.94 Å, 1 H at 2.91 Å
B ×4 at 0.2129 0.5098 0.4522; neighbours 2 H at 1.20 Å, 2 N at 1.55 Å
H ×4 at 0.1761 0.4464 0.5372; neighbours 1 B at 1.20 Å
H ×4 at 0.3402 0.2722 0.5336; neighbours 1 C at 1.08 Å
H ×4 at 0.2532 0.6103 0.4963; neighbours 1 B at 1.20 Å, 1 K at 2.91 Å
H ×4 at 0.9509 0.3913 0.3421; neighbours 1 C at 1.08 Å
C ×4 at 0.3771 0.3253 0.4573; neighbours 1 H at 1.08 Å, 2 N at 1.33 Å
C ×4 at 0.4783 0.3900 0.3152; neighbours 3 N at 1.32–1.44 Å
C ×4 at 0.9758 0.4642 0.2772; neighbours 1 H at 1.08 Å, 2 N at 1.33 Å
C ×4 at 0.9740 0.5942 0.1205; neighbours 3 N at 1.32–1.44 Å
N ×4 at 0.3273 0.4371 0.4104; neighbours 1 C at 1.34 Å, 1 N at 1.35 Å, 1 B at 1.56 Å
N ×4 at 0.3934 0.4806 0.3173; neighbours 1 C at 1.32 Å, 1 N at 1.35 Å, 1 K at 2.88 Å
N ×4 at 0.4747 0.2916 0.3987; neighbours 2 C at 1.33 Å, 1 K at 2.84 Å
N ×4 at 0.0929 0.5263 0.3152; neighbours 1 C at 1.34 Å, 1 N at 1.35 Å, 1 B at 1.55 Å
N ×4 at 0.0928 0.6119 0.2129; neighbours 1 C at 1.32 Å, 1 N at 1.35 Å, 1 K at 2.94 Å
N ×4 at 0.8966 0.5047 0.1522; neighbours 2 C at 1.33 Å, 1 K at 2.85 Å
N ×4 at 0.5677 0.3976 0.2230; neighbours 2 O at 1.22 Å, 1 C at 1.44 Å
N ×4 at 0.9317 0.6671 0.9901; neighbours 2 O at 1.22 Å, 1 C at 1.44 Å
O ×4 at 0.6446 0.3110 0.2243; neighbours 1 N at 1.23 Å, 2 K at 2.82–2.98 Å
O ×4 at 0.5600 0.4895 0.1467; neighbours 1 N at 1.22 Å, 2 K at 2.96–3.00 Å
O ×4 at 0.0093 0.7456 0.9683; neighbours 1 N at 1.22 Å, 1 K at 3.19 Å
O ×4 at 0.8205 0.6447 0.9085; neighbours 1 N at 1.23 Å, 1 K at 3.26 Å
Volume 257.7 Å³ per formula unit, formation energy -60 kcal/mol